# Mo polymorphs (calculated, from a machine-learned potential, ±7 meV/atom)

1) P2_1/c, 16.8 Å³ per formula unit, relative energy 436 meV/atom; a = 7.589 Å, b = 2.681 Å, c = 13.402 Å, β = 100.4 °
   Mo (0.941, 0.833, 0.583): 14 Mo at 2.65–3.30 Å
   Mo (0.824, 0.573, 0.750): 12 Mo at 2.65–3.30 Å
   Mo (0.720, 0.998, 0.917): 12 Mo at 2.62–3.13 Å
   Mo (0.605, 0.340, 0.087): 12 Mo at 2.62–3.15 Å

2) Im-3m, 15.5 Å³ per formula unit, relative energy 0 meV/atom; a = 3.142 Å
   Mo (0.000, 0.000, 0.000): 14 Mo at 2.72–3.14 Å

3) P-1, 15.8 Å³ per formula unit, relative energy 323 meV/atom; a = 5.206 Å, b = 5.264 Å, c = 9.616 Å, α = 105.8 °, β = 90.1 °, γ = 90.2 °
   Mo (0.120, 0.399, 0.599): 14 Mo at 2.64–3.36 Å
   Mo (0.621, 0.102, 0.402): 14 Mo at 2.64–3.36 Å
   Mo (0.383, 0.301, 0.845): 14 Mo at 2.64–3.41 Å
   Mo (0.887, 0.198, 0.154): 14 Mo at 2.64–3.44 Å
   Mo (0.877, 0.977, 0.648): 14 Mo at 2.62–3.41 Å
   Mo (0.377, 0.522, 0.352): 14 Mo at 2.62–3.44 Å
   Mo (0.881, 0.330, 0.900): 14 Mo at 2.55–3.48 Å
   Mo (0.384, 0.170, 0.100): 14 Mo at 2.54–3.48 Å

* * *

# Mo12P polymorphs (±2 kcal/mol)

A) P-1, 196.9 Å³ per formula unit, relative energy 0.0 kcal/mol; a = 6.803 Å, b = 7.624 Å, c = 8.108 Å, α = 99.0 °, β = 103.0 °, γ = 100.8 °
   Mo: 12 to 14 Mo at 2.67–3.15 Å, 0 to 2 P at 2.63–3.17 Å
   P: 14 Mo at 2.63–3.17 Å
B) P1, 203.5 Å³ per formula unit, relative energy 79.6 kcal/mol; a = 7.436 Å, b = 7.439 Å, c = 7.439 Å, α = 94.8 °, β = 94.7 °, γ = 94.8 °
   Mo: 11 to 15 Mo at 2.53–3.73 Å, 0 to 2 P at 2.46–2.59 Å
   P: 9 Mo at 2.46–2.59 Å

* * *

# Mo15Se19 polymorphs (±5 kcal/mol)

1) P2_1/m, 753.3 Å³ per formula unit, energy above the lowest 0.0 kcal/mol; a = 9.407 Å, b = 19.619 Å, c = 9.417 Å, β = 119.9 °
   Mo: 4 to 5 Se at 2.52–2.70 Å, 4 to 6 Mo at 2.67–2.83 Å
   Se: 3 to 4 Mo at 2.52–2.70 Å

2) C2/c, 757.0 Å³ per formula unit, energy above the lowest 4.5 kcal/mol; a = 16.422 Å, b = 9.421 Å, c = 20.319 Å, β = 105.6 °
   Mo: 4 to 5 Se at 2.52–2.71 Å, 4 to 6 Mo at 2.65–2.83 Å
   Se: 3 to 4 Mo at 2.52–2.71 Å

3) C2/c, 676.3 Å³ per formula unit, energy above the lowest 326.7 kcal/mol; a = 23.208 Å, b = 9.619 Å, c = 12.964 Å, β = 110.8 °
   Mo: 4 to 6 Se at 2.42–3.23 Å, 0 to 4 Mo at 2.50–2.89 Å
   Se: 1 to 6 Mo at 2.42–3.23 Å, 0 to 1 Se at 2.48 Å

* * *

# Mo2B5 polymorphs (±7 meV/atom)

A) R3m, 60.7 Å³ per formula unit, relative energy 0 meV/atom
   B: 3 to 6 B at 1.61–1.94 Å, 3 to 6 Mo at 2.28–2.84 Å
   Mo: 10 to 12 B at 2.28–2.84 Å, 7 Mo at 3.00–3.16 Å

B) Cm, 64.0 Å³ per formula unit, relative energy 219 meV/atom
   B: 1 to 6 B at 1.62–1.98 Å, 2 to 5 Mo at 2.21–2.89 Å
   Mo: 10 B at 2.21–2.89 Å, 6 Mo at 2.97–3.37 Å

* * *

# Mo2C3N6 polymorphs (±1.7 kcal/mol)

1) C2/m, 104.0 Å³ per formula unit, relative energy 48.8 kcal/mol; a = 13.303 Å, b = 3.061 Å, c = 5.156 Å, β = 97.6 °
   Mo (0.132, 0.000, 0.059): 7 N at 2.13–2.28 Å
   C (0.328, 0.000, 0.415): 2 N at 1.20–1.26 Å
   C (0.500, 0.500, 0.500): 2 N at 1.24 Å
   N (0.156, 0.500, 0.350): 1 C at 1.20 Å, 2 Mo at 2.14 Å
   N (0.197, 0.500, 0.830): 1 C at 1.26 Å, 3 Mo at 2.18–2.28 Å
   N (0.012, 0.000, 0.742): 1 C at 1.24 Å, 2 Mo at 2.13–2.28 Å
2) R-3c, 113.2 Å³ per formula unit, relative energy 0.0 kcal/mol; a = 5.064 Å, c = 30.566 Å
   Mo (0.000, 0.000, 0.167): 6 N at 2.11–2.14 Å
   C (0.001, 0.668, 0.083): 2 N at 1.23 Å
   N (0.994, 0.673, 0.123): 1 C at 1.23 Å, 2 Mo at 2.11–2.14 Å

* * *

# Mo2HO6 polymorphs (±1.4 kcal/mol)

1) P1, 105.9 Å³ per formula unit, relative energy 5.5 kcal/mol; a = 3.777 Å, b = 3.821 Å, c = 7.561 Å, α = 103.9 °, β = 90.1 °, γ = 90.0 °
   Mo: 6 O at 1.66–2.57 Å
   H: 1 O at 0.97 Å
   O: 1 to 3 Mo at 1.66–2.57 Å, 0 to 1 H at 0.97 Å
2) Pm, 108.1 Å³ per formula unit, relative energy 0.0 kcal/mol; a = 3.754 Å, b = 3.726 Å, c = 7.933 Å, β = 103.0 °
   Mo: 6 O at 1.68–2.35 Å
   H: 1 O at 0.97 Å
   O: 1 to 3 Mo at 1.68–2.35 Å, 0 to 1 H at 0.97 Å
3) Pm, 107.9 Å³ per formula unit, relative energy 0.0 kcal/mol; a = 3.755 Å, b = 3.727 Å, c = 7.924 Å, β = 103.3 °
   Mo: 6 O at 1.68–2.35 Å
   H: 1 O at 0.97 Å
   O: 1 to 3 Mo at 1.68–2.35 Å, 0 to 1 H at 0.97 Å